# Relaxed crystal structures (computed, from a machine-learned potential, ±0.05 eV per atom)

### Mg5Si9
Space group P1 (No. 1), 28 atoms in the conventional cell
Cell: a = 6.816 Å, b = 7.211 Å, c = 12.591 Å, α = 85.09 °, β = 78.73 °, γ = 63.09 °
Mg ×1; neighbours 6 Si at 2.74–3.08 Å, 3 Mg at 3.19–3.37 Å
Mg ×1; neighbours 4 Si at 2.64–2.85 Å, 3 Mg at 3.03–3.14 Å
Mg ×1; neighbours 5 Si at 2.65–3.08 Å, 5 Mg at 3.09–3.44 Å
Mg ×1; neighbours 4 Si at 2.70–2.86 Å, 4 Mg at 3.09–3.49 Å
Mg ×1; neighbours 5 Si at 2.67–2.88 Å, 4 Mg at 3.03–3.44 Å
Mg ×1; neighbours 5 Si at 2.61–2.86 Å, 4 Mg at 3.09–3.33 Å
Mg ×1; neighbours 7 Si at 2.71–3.05 Å, 4 Mg at 3.01–3.49 Å
Mg ×1; neighbours 8 Si at 2.80–3.12 Å, 3 Mg at 3.18–3.39 Å
Mg ×1; neighbours 7 Si at 2.64–2.94 Å, 3 Mg at 3.05–3.31 Å
Mg ×1; neighbours 5 Si at 2.67–2.88 Å, 3 Mg at 3.01–3.39 Å
Si ×1; neighbours 4 Si at 2.37–2.45 Å, 1 Mg at 2.93 Å
Si ×1; neighbours 4 Si at 2.34–2.45 Å, 2 Mg at 3.01–3.08 Å
Si ×1; neighbours 2 Si at 2.39–2.51 Å, 5 Mg at 2.70–3.08 Å
Si ×1; neighbours 4 Si at 2.37–2.56 Å, 1 Mg at 2.84 Å
Si ×1; neighbours 3 Si at 2.35–2.37 Å, 2 Mg at 2.64–2.86 Å
Si ×1; neighbours 4 Si at 2.34–2.43 Å, 1 Mg at 2.88 Å
Si ×1; neighbours 3 Si at 2.37–2.44 Å, 3 Mg at 2.68–3.05 Å
Si ×1; neighbours 3 Si at 2.41–2.43 Å, 4 Mg at 2.69–2.87 Å
Si ×1; neighbours 4 Si at 2.38–2.44 Å, 2 Mg at 2.73–2.84 Å
Si ×1; neighbours 2 Si at 2.38–2.41 Å, 5 Mg at 2.74–2.86 Å
Si ×1; neighbours 4 Si at 2.34–2.56 Å, 2 Mg at 2.74–2.92 Å
Si ×1; neighbours 3 Si at 2.36–2.40 Å, 3 Mg at 2.67–3.12 Å
Si ×1; neighbours 3 Si at 2.44–2.51 Å, 4 Mg at 2.74–2.89 Å
Si ×1; neighbours 3 Si at 2.36–2.43 Å, 4 Mg at 2.88–2.99 Å
Si ×1; neighbours 2 Si at 2.34–2.39 Å, 4 Mg at 2.70–2.84 Å
Si ×1; neighbours 3 Si at 2.39–2.44 Å, 4 Mg at 2.85–2.91 Å
Si ×1; neighbours 2 Si at 2.37–2.41 Å, 4 Mg at 2.61–2.82 Å
Si ×1; neighbours 1 Si at 2.35 Å, 5 Mg at 2.63–2.75 Å
Volume 270.6 Å³ per formula unit, formation energy 1.75 eV per formula unit

### DyAuSn
Space group P6_3mc (No. 186), 6 atoms in the conventional cell
Cell: a = 4.615 Å, c = 7.328 Å
Dy ×2; neighbours 6 Au at 2.98–3.54 Å, 6 Sn at 3.12–3.36 Å, 8 Dy at 3.66–4.61 Å
Sn ×2; neighbours 4 Au at 2.76–2.95 Å, 6 Dy at 3.12–3.36 Å
Au ×2; neighbours 4 Sn at 2.76–2.95 Å, 6 Dy at 2.98–3.54 Å
Volume 67.6 Å³ per formula unit, formation energy -2.76 eV per formula unit
Same arrangement of atoms: GdZnTl, LaAuSn, HoZnIn, NdAuPb